Relaxed crystal structures (computed, from a machine-learned potential, ±1.2 kcal/mol per atom)

ZrOsSi
Space group Pnma (No. 62), 12 atoms in the conventional cell
Cell: a = 6.402 Å, b = 4.028 Å, c = 7.431 Å
Zr ×4 at 0.5135 0.7500 0.6842; neighbours 6 Si at 2.79–3.57 Å, 6 Os at 2.89–3.05 Å, 6 Zr at 3.35–4.03 Å
Si ×4 at 0.2866 0.7500 0.1224; neighbours 4 Os at 2.44–2.50 Å, 6 Zr at 2.79–3.57 Å
Os ×4 at 0.6609 0.7500 0.0584; neighbours 4 Si at 2.44–2.50 Å, 6 Zr at 2.89–3.05 Å, 2 Os at 3.01 Å
Volume 47.9 Å³ per formula unit, formation energy -59 kcal/mol

Nd6Fe13Pb
Space group I4/mcm (No. 140), 80 atoms in the conventional cell
Cell: a = 8.039 Å, c = 23.207 Å
Nd ×8 at 0.5000 0.5000 0.1063; neighbours 12 Fe at 3.03–3.24 Å, 1 Pb at 3.33 Å, 5 Nd at 3.54–4.93 Å
Nd ×16 at 0.6623 0.1623 0.3134; neighbours 4 Fe at 2.96–3.31 Å, 2 Pb at 3.35 Å, 10 Nd at 3.54–4.26 Å
Fe ×4 at 0.0000 0.5000 0.0000; neighbours 12 Fe at 2.41–2.56 Å
Fe ×16 at 0.2083 0.0668 0.5000; neighbours 11 Fe at 2.41–3.52 Å, 2 Nd at 3.03 Å
Fe ×16 at 0.6781 0.1781 0.4405; neighbours 9 Fe at 2.45–2.76 Å, 3 Nd at 2.96–3.15 Å
Fe ×16 at 0.8854 0.3854 0.4052; neighbours 7 Fe at 2.50–2.65 Å, 5 Nd at 3.10–3.31 Å
Pb ×4 at 0.0000 0.0000 0.2500; neighbours 10 Nd at 3.33–3.35 Å
Volume 375.0 Å³ per formula unit, formation energy -45 kcal/mol
Same arrangement of atoms: Pr6Fe13Tl, Nd6Fe13As, Pr6Fe13Sb, Pr6Fe13Cu

Li9Co5Mn2O16
Space group P-1 (No. 2), 32 atoms in the conventional cell
Cell: a = 4.944 Å, b = 7.404 Å, c = 7.444 Å, α = 81.86 °, β = 83.89 °, γ = 71.24 °
Li ×2 at 0.4994 0.5561 0.8315; neighbours 6 O at 2.00–2.18 Å
Li ×2 at 0.5066 0.8056 0.0606; neighbours 6 O at 1.96–2.14 Å
Li ×2 at 0.4990 0.6913 0.4318; neighbours 6 O at 1.97–2.11 Å
Li ×2 at 0.5007 0.0586 0.3092; neighbours 6 O at 1.98–2.12 Å
Li ×1 at 0.0000 0.5000 0.0000; neighbours 6 O at 2.02 Å
Mn ×2 at 0.9980 0.6246 0.6328; neighbours 6 O at 1.84–1.98 Å
Co ×2 at 0.0016 0.8738 0.8762; neighbours 6 O at 1.89–1.94 Å
Co ×2 at 0.0027 0.7487 0.2475; neighbours 6 O at 1.89–1.95 Å
Co ×1 at 0.0000 0.0000 0.5000; neighbours 6 O at 1.91 Å
O ×2 at 0.7782 0.4650 0.5921; neighbours 2 Mn at 1.91–1.98 Å, 1 Co at 1.93 Å, 3 Li at 2.09–2.18 Å
O ×2 at 0.7704 0.7225 0.8303; neighbours 1 Mn at 1.84 Å, 1 Co at 1.92 Å, 4 Li at 1.98–2.09 Å
O ×2 at 0.7702 0.3272 0.9656; neighbours 2 Co at 1.89 Å, 4 Li at 1.96–2.02 Å
O ×2 at 0.7724 0.5868 0.2309; neighbours 1 Mn at 1.85 Å, 1 Co at 1.92 Å, 4 Li at 1.97–2.09 Å
O ×2 at 0.7800 0.2137 0.3441; neighbours 1 Mn at 1.90 Å, 2 Co at 1.92–1.94 Å, 3 Li at 2.10–2.18 Å
O ×2 at 0.7828 0.0875 0.7160; neighbours 3 Co at 1.91–1.93 Å, 3 Li at 2.04–2.14 Å
O ×2 at 0.7850 0.9592 0.0921; neighbours 3 Co at 1.90–1.92 Å, 3 Li at 2.08–2.14 Å
O ×2 at 0.7799 0.8376 0.4676; neighbours 2 Co at 1.92–1.95 Å, 1 Mn at 1.95 Å, 3 Li at 2.07–2.11 Å
Volume 254.9 Å³ per formula unit, formation energy -1411 kcal/mol

NaSnO
Space group P4/nmm (No. 129), 6 atoms in the conventional cell, origin choice 2
Cell: a = 4.238 Å, c = 6.451 Å
Na ×2 at 0.7500 0.2500 0.0000; neighbours 4 O at 2.31 Å
Sn ×2 at 0.7500 0.7500 0.5523; neighbours 1 O at 1.97 Å
O ×2 at 0.7500 0.7500 0.8575; neighbours 1 Sn at 1.97 Å, 4 Na at 2.31 Å
Volume 57.9 Å³ per formula unit, formation energy -86 kcal/mol

MgMo4O9
Space group P2/c (No. 13), 28 atoms in the conventional cell
Cell: a = 8.141 Å, b = 5.151 Å, c = 11.367 Å, β = 131.87 °
Mg ×2 at 0.5000 0.7542 0.7500; neighbours 6 O at 2.09–2.21 Å
Mo ×4 at 0.1193 0.3585 0.4515; neighbours 5 O at 1.68–2.08 Å
Mo ×4 at 0.6789 0.6757 0.1586; neighbours 5 O at 1.71–2.15 Å
O ×2 at 0.0000 0.5640 0.2500; neighbours 4 Mo at 2.08–2.15 Å
O ×4 at 0.3729 0.9769 0.3085; neighbours 1 Mo at 1.71 Å, 1 Mg at 2.09 Å
O ×4 at 0.8611 0.9660 0.5521; neighbours 1 Mo at 1.68 Å
O ×4 at 0.5925 0.5609 0.9485; neighbours 3 Mo at 2.06–2.08 Å, 1 Mg at 2.09 Å
O ×4 at 0.8065 0.5399 0.8554; neighbours 3 Mo at 2.05–2.07 Å, 1 Mg at 2.21 Å
Volume 177.5 Å³ per formula unit, formation energy -563 kcal/mol

SmCd3
Space group P6_3/mmc (No. 194), 8 atoms in the conventional cell
Cell: a = 6.627 Å, c = 4.924 Å
Sm ×2 at 0.3333 0.6667 0.7500; neighbours 12 Cd at 3.17–3.31 Å, 8 Sm at 4.55–4.92 Å
Cd ×6 at 0.1591 0.3181 0.2500; neighbours 8 Cd at 3.07–3.46 Å, 4 Sm at 3.17–3.31 Å
Volume 93.6 Å³ per formula unit, formation energy -29 kcal/mol

SrCaSi4
Space group I-4m2 (No. 119), 12 atoms in the conventional cell
Cell: a = 4.344 Å, c = 13.589 Å
Sr ×2 at 0.5000 0.5000 0.5000; neighbours 12 Si at 3.13–3.29 Å, 4 Ca at 4.03 Å, 4 Sr at 4.34 Å
Ca ×2 at 0.5000 0.0000 0.2500; neighbours 12 Si at 3.11–3.28 Å, 4 Sr at 4.03 Å, 4 Ca at 4.34 Å
Si ×4 at 0.0000 0.5000 0.1661; neighbours 3 Si at 2.28–2.43 Å, 2 Sr at 3.13 Å, 4 Ca at 3.28 Å
Si ×4 at 0.5000 0.5000 0.0859; neighbours 3 Si at 2.34–2.43 Å, 2 Ca at 3.11 Å, 4 Sr at 3.29 Å
Volume 128.2 Å³ per formula unit, formation energy -48 kcal/mol
Same arrangement of atoms: CaLaSi4, SrEuSi4, CaEuSi4

Ag2Si
Space group C2/c (No. 15), 24 atoms in the conventional cell
Cell: a = 5.057 Å, b = 9.054 Å, c = 8.687 Å, β = 90.52 °
Si ×8 at 0.7623 0.0429 0.7518; neighbours 2 Si at 2.41–2.65 Å, 6 Ag at 2.54–2.84 Å
Ag ×4 at 0.5000 0.7907 0.7500; neighbours 4 Si at 2.54–2.64 Å, 8 Ag at 2.88–3.01 Å
Ag ×4 at 0.5000 0.0000 0.0000; neighbours 4 Si at 2.57 Å, 8 Ag at 2.88–3.07 Å
Ag ×8 at 0.0006 0.8205 0.9324; neighbours 2 Si at 2.82–2.84 Å, 10 Ag at 2.94–3.46 Å
Volume 49.7 Å³ per formula unit, formation energy 20 kcal/mol


Y2InN3
Space group P-1 (No. 2), 24 atoms in the conventional cell
Cell: a = 5.832 Å, b = 6.010 Å, c = 12.112 Å, α = 84.95 °, β = 82.58 °, γ = 61.91 °
Y ×2 at 0.5555 0.4223 0.8621
Y ×2 at 0.0086 0.4174 0.6336
Y ×2 at 0.3324 0.7650 0.5700
Y ×2 at 0.9160 0.7884 0.9361
In ×2 at 0.7195 0.0041 0.6605
In ×2 at 0.2788 0.0176 0.8289
N ×2 at 0.5919 0.7285 0.7284
N ×2 at 0.4337 0.3559 0.6020
N ×2 at 0.1760 0.3807 0.8859
N ×2 at 0.7098 0.2096 0.0233
N ×2 at 0.0588 0.2175 0.4803
N ×2 at 0.9236 0.0884 0.7667
Volume 92.8 Å³ per formula unit, formation energy −137 kcal/mol

Pr2Rh3Si
Space group R-3m (No. 166), 18 atoms in the conventional cell
Cell: a = 5.600 Å, c = 11.717 Å
Pr ×6 at 0.6667 0.3333 0.7046
Si ×3 at 0.0000 0.0000 0.0000
Rh ×9 at 0.1667 0.3333 0.8333
Volume 106.1 Å³ per formula unit, formation energy −126 kcal/mol
Same arrangement of atoms: Ce2FeRu3

Na2In4Zr4Si3S9O48
Space group P1 (No. 1), 210 atoms in the conventional cell
Cell: a = 8.698 Å, b = 15.105 Å, c = 23.037 Å, α = 90.01 °, β = 90.28 °, γ = 90.15 °
Na: neighbours 5 to 7 O at 2.26–3.04 Å
Zr: neighbours 6 O at 1.87–2.27 Å
In: neighbours 6 O at 1.95–2.29 Å
Si: neighbours 4 O at 1.58–1.67 Å
S: neighbours 4 O at 1.44–1.50 Å
O: neighbours 0 to 1 Si at 1.58–1.67 Å, 0 to 1 In at 1.95–2.29 Å, 0 to 1 Na at 2.26–3.04 Å, 0 to 1 Zr at 1.87–2.27 Å, 0 to 1 S at 1.44–1.50 Å
Volume 1008.9 Å³ per formula unit, formation energy −3580 kcal/mol

NaNd3Ti2Sb2O14
Space group P2/c (No. 13), 44 atoms in the conventional cell
Cell: a = 7.317 Å, b = 7.251 Å, c = 12.600 Å, β = 125.18 °
Na ×2 at 0.0000 0.5000 0.5000
Nd ×2 at 0.5000 0.2639 0.2500
Nd ×2 at 0.0000 0.2574 0.2500
Nd ×2 at 0.0000 0.0000 0.5000
Ti ×2 at 0.5000 0.0000 0.0000
Ti ×2 at 0.5000 0.7594 0.2500
Sb ×2 at 0.0000 0.2452 0.7500
Sb ×2 at 0.5000 0.5000 0.5000
O ×4 at 0.8716 0.2481 0.3722
O ×4 at 0.4271 0.0502 0.6229
O ×4 at 0.4240 0.2506 0.4248
O ×4 at 0.8227 0.0462 0.6236
O ×4 at 0.4421 0.5549 0.1299
O ×4 at 0.8197 0.7666 0.3194
O ×4 at 0.8254 0.5512 0.1272
Volume 273.2 Å³ per formula unit, formation energy −1514 kcal/mol

UTeSe
Space group Pnma (No. 62), 12 atoms in the conventional cell
Cell: a = 7.534 Å, b = 3.984 Å, c = 10.925 Å
U ×4 at 0.3229 0.7500 0.8246
Te ×4 at 0.1989 0.7500 0.5414
Se ×4 at 0.9600 0.7500 0.2114
Volume 82.0 Å³ per formula unit, formation energy −88 kcal/mol

NaMg6Zr
Space group P4/mmm (No. 123), 8 atoms in the conventional cell
Cell: a = 6.464 Å, c = 4.480 Å
Na ×1 at 0.0000 0.0000 0.5000
Mg ×2 at 0.5000 0.0000 0.5000
Mg ×4 at 0.2614 0.7386 0.0000
Zr ×1 at 0.5000 0.5000 0.5000
Volume 187.2 Å³ per formula unit, formation energy 15 kcal/mol
Same arrangement of atoms: LiMg6Ti, NaMg6V, CaMg6Hf, LiMg6Fe

Cu2Cr3NbS8
Space group P1 (No. 1), 28 atoms in the conventional cell
Cell: a = 5.960 Å, b = 6.877 Å, c = 12.432 Å, α = 90.26 °, β = 99.87 °, γ = 90.30 °
Nb ×1 at 0.2094 0.0023 0.2462
Nb ×1 at 0.2257 0.7226 0.7348
Cr ×1 at 0.7543 0.0057 0.7528
Cr ×1 at 0.2549 0.5008 0.2600
Cr ×1 at 0.7561 0.4987 0.7505
Cr ×1 at 0.7484 0.7521 0.2522
Cr ×1 at 0.2525 0.2492 0.7493
Cr ×1 at 0.7483 0.2487 0.2525
Cu ×1 at 0.5080 0.0037 0.9636
Cu ×1 at 0.0206 0.5107 0.5405
Cu ×1 at 0.3275 0.0039 0.4637
Cu ×1 at 0.1978 0.4998 0.0403
S ×1 at 0.4601 0.7517 0.3640
S ×1 at 0.8826 0.2510 0.6401
S ×1 at 0.0342 0.2547 0.1339
S ×1 at 0.6194 0.7506 0.8567
S ×1 at 0.0356 0.7438 0.1342
S ×1 at 0.6271 0.2536 0.8592
S ×1 at 0.4611 0.2531 0.3642
S ×1 at 0.8589 0.7533 0.6277
S ×1 at 0.5426 0.9992 0.1435
S ×1 at 0.1300 0.9985 0.8583
S ×1 at 0.9522 0.5019 0.3592
S ×1 at 0.3919 0.4908 0.6289
S ×1 at 0.9448 0.0018 0.3720
S ×1 at 0.3836 0.0038 0.6428
S ×1 at 0.5507 0.4991 0.1465
S ×1 at 0.1217 0.4948 0.8623
Volume 251.0 Å³ per formula unit, formation energy −259 kcal/mol

CeCrSe2O
Space group C2/m (No. 12), 20 atoms in the conventional cell
Cell: a = 11.629 Å, b = 3.830 Å, c = 8.218 Å, β = 90.33 °
O ×4 at 0.6656 0.0000 0.9419
Cr ×2 at 0.5000 0.5000 0.5000
Cr ×2 at 0.0000 0.5000 0.0000
Se ×4 at 0.8595 0.5000 0.4710
Se ×4 at 0.5467 0.5000 0.1987
Ce ×4 at 0.7287 0.5000 0.8038
Volume 91.5 Å³ per formula unit, formation energy −244 kcal/mol